Crystal structures (calculated, ±3 kJ/mol per atom)

### Li2V3O4F4
Space group Pm (No. 6), 13 atoms in the conventional cell
Cell: a = 4.893 Å, b = 2.969 Å, c = 9.550 Å, β = 91.99 °
Li ×1 at 0.0622 0.0000 0.5392; neighbours 4 O at 1.82–2.01 Å
Li ×1 at 0.9653 0.5000 0.1431; neighbours 6 F at 1.98–2.29 Å
V ×1 at 0.0355 0.0000 0.8599; neighbours 3 F at 1.88–1.97 Å, 3 O at 1.96–2.01 Å
V ×1 at 0.4652 0.0000 0.3684; neighbours 3 F at 1.89–1.99 Å, 3 O at 1.94–2.01 Å
V ×1 at 0.5317 0.5000 0.6474; neighbours 6 O at 1.78–2.02 Å
O ×1 at 0.2851 0.5000 0.4738; neighbours 2 Li at 1.96 Å, 3 V at 2.01 Å
O ×1 at 0.3056 0.0000 0.7132; neighbours 3 V at 1.96 Å, 1 Li at 2.01 Å
O ×1 at 0.6909 0.0000 0.5398; neighbours 1 Li at 1.82 Å, 3 V at 1.94–1.98 Å
O ×1 at 0.8158 0.5000 0.7695; neighbours 3 V at 1.78–2.01 Å
F ×1 at 0.1728 0.0000 0.2340; neighbours 1 V at 1.89 Å, 2 Li at 1.98 Å
F ×1 at 0.2358 0.5000 0.9517; neighbours 2 V at 1.97 Å, 1 Li at 2.29 Å
F ×1 at 0.6678 0.5000 0.2791; neighbours 1 Li at 1.98 Å, 2 V at 1.99 Å
F ×1 at 0.8291 0.0000 0.0227; neighbours 1 V at 1.88 Å, 2 Li at 1.98 Å
Volume 138.6 Å³ per formula unit, formation energy -3514 kJ/mol

### LiV3O5F3
Space group P1 (No. 1), 24 atoms in the conventional cell
Cell: a = 3.751 Å, b = 6.503 Å, c = 11.999 Å, α = 76.01 °, β = 88.95 °, γ = 89.27 °
Li ×1 at 0.1394 0.8533 0.6910; neighbours 2 F at 1.85–1.91 Å, 2 O at 2.01–2.13 Å
Li ×1 at 0.5085 0.1583 0.3461; neighbours 2 O at 1.96–2.20 Å, 2 F at 2.04–2.11 Å
V ×1 at 0.5043 0.8740 0.9398; neighbours 4 O at 1.63–1.98 Å, 2 F at 1.86–2.40 Å
V ×1 at 0.4818 0.6780 0.4666; neighbours 4 O at 1.67–1.95 Å, 1 F at 1.85 Å
V ×1 at 0.4927 0.6996 0.1928; neighbours 6 O at 1.60–2.27 Å
V ×1 at 0.0000 0.3024 0.8078; neighbours 3 O at 1.59–2.26 Å, 3 F at 1.93 Å
V ×1 at 0.9895 0.3139 0.5306; neighbours 4 O at 1.68–1.94 Å, 1 F at 1.87 Å
V ×1 at 0.9919 0.0653 0.0787; neighbours 2 F at 1.75–1.99 Å, 4 O at 1.84–2.03 Å
O ×1 at 0.0027 0.9757 0.9284; neighbours 4 V at 1.98–2.26 Å
O ×1 at 0.4877 0.8277 0.3317; neighbours 2 V at 1.67–2.04 Å, 1 Li at 2.20 Å
O ×1 at 0.9926 0.7920 0.1682; neighbours 3 V at 1.84–1.97 Å
O ×1 at 0.0109 0.5456 0.7414; neighbours 1 V at 1.59 Å, 1 Li at 2.01 Å
O ×1 at 0.9819 0.6094 0.4996; neighbours 3 V at 1.87–1.95 Å
O ×1 at 0.5027 0.6432 0.0306; neighbours 2 V at 1.63–2.07 Å
O ×1 at 0.4892 0.3769 0.4972; neighbours 3 V at 1.90–1.94 Å
O ×1 at 0.4881 0.4565 0.2614; neighbours 1 V at 1.60 Å, 1 Li at 1.96 Å
O ×1 at 1.0000 0.1783 0.6691; neighbours 2 V at 1.68–2.02 Å, 1 Li at 2.13 Å
O ×1 at 0.4935 0.0216 0.0665; neighbours 4 V at 1.91–2.27 Å
F ×1 at 0.5140 0.8376 0.7909; neighbours 1 Li at 1.85 Å, 1 V at 1.86 Å
F ×1 at 0.4614 0.8556 0.5660; neighbours 1 V at 1.85 Å, 1 Li at 1.91 Å
F ×1 at 0.9921 0.3417 0.9625; neighbours 2 V at 1.93–1.99 Å
F ×1 at 0.5008 0.2329 0.8272; neighbours 3 V at 1.93–2.40 Å
F ×1 at 0.9941 0.1534 0.4201; neighbours 1 V at 1.87 Å, 2 Li at 2.04–2.11 Å
F ×1 at 0.9801 0.2074 0.1858; neighbours 1 V at 1.75 Å
Volume 142.0 Å³ per formula unit, formation energy -3081 kJ/mol

### Li3V4O3F9
Space group P1 (No. 1), 19 atoms in the conventional cell
Cell: a = 5.094 Å, b = 5.377 Å, c = 8.693 Å, α = 74.91 °, β = 89.78 °, γ = 62.53 °
Li ×1 at 0.0815 0.8687 0.3491; neighbours 3 F at 1.88–2.25 Å, 2 O at 1.91–2.27 Å
Li ×1 at 0.8027 0.3801 0.5983; neighbours 4 F at 1.90–2.31 Å, 2 O at 2.23–2.26 Å
Li ×1 at 0.5811 0.8622 0.8567; neighbours 4 F at 1.88–2.29 Å, 1 O at 1.92 Å
V ×1 at 0.9970 0.0259 0.0073; neighbours 1 O at 1.77 Å, 5 F at 1.97–2.08 Å
V ×1 at 0.2675 0.5217 0.7466; neighbours 1 O at 1.82 Å, 5 F at 1.97–2.06 Å
V ×1 at 0.4993 0.9707 0.4968; neighbours 2 O at 1.82–1.92 Å, 4 F at 1.96–2.09 Å
V ×1 at 0.7447 0.5034 0.2459; neighbours 2 O at 1.84–1.94 Å, 4 F at 1.99–2.05 Å
O ×1 at 0.4640 0.7348 0.6957; neighbours 2 V at 1.82–1.92 Å, 2 Li at 1.92–2.26 Å
O ×1 at 0.5020 0.7313 0.3817; neighbours 2 V at 1.82–1.94 Å, 2 Li at 1.91–2.23 Å
O ×1 at 0.9588 0.2562 0.1279; neighbours 2 V at 1.77–1.84 Å, 1 Li at 2.27 Å
F ×1 at 0.0505 0.2289 0.4461; neighbours 2 Li at 1.90–2.25 Å, 2 V at 2.03–2.05 Å
F ×1 at 0.0676 0.2586 0.8000; neighbours 1 Li at 1.98 Å, 2 V at 2.04 Å
F ×1 at 0.9899 0.7622 0.8719; neighbours 1 Li at 1.89 Å, 2 V at 1.97–2.08 Å
F ×1 at 0.5213 0.2313 0.6329; neighbours 2 Li at 1.93–2.29 Å, 2 V at 2.00–2.09 Å
F ×1 at 0.5646 0.2148 0.9312; neighbours 2 V at 1.98 Å, 1 Li at 2.12 Å
F ×1 at 0.5616 0.2454 0.3229; neighbours 2 V at 1.96–1.99 Å
F ×1 at 0.4321 0.7651 0.0483; neighbours 1 Li at 1.88 Å, 2 V at 1.97–2.04 Å
F ×1 at 0.9559 0.7335 0.5510; neighbours 2 Li at 1.94–2.31 Å, 2 V at 2.01–2.05 Å
F ×1 at 0.9470 0.7486 0.1958; neighbours 1 Li at 1.88 Å, 2 V at 1.99–2.01 Å
Volume 202.1 Å³ per formula unit, formation energy -5389 kJ/mol

### LiVOF3
Space group Pna2_1 (No. 33), 24 atoms in the conventional cell
Cell: a = 9.943 Å, b = 5.513 Å, c = 4.604 Å
Li ×4 at 0.9971 0.2406 0.9965; neighbours 5 F at 1.95–2.06 Å, 1 O at 2.18 Å
V ×4 at 0.2615 0.9178 0.9696; neighbours 2 O at 1.61–2.24 Å, 4 F at 1.88–1.97 Å
O ×4 at 0.1807 0.2137 0.2529; neighbours 2 V at 1.61–2.24 Å, 1 Li at 2.18 Å
F ×4 at 0.4126 0.9718 0.2081; neighbours 1 V at 1.88 Å, 2 Li at 2.04 Å
F ×4 at 0.6778 0.7883 0.2650; neighbours 2 V at 1.96 Å, 1 Li at 2.06 Å
F ×4 at 0.4113 0.4693 0.3079; neighbours 1 V at 1.89 Å, 2 Li at 1.95–2.03 Å
Volume 63.1 Å³ per formula unit, formation energy -1723 kJ/mol

### LiV6O11F
Space group P1 (No. 1), 19 atoms in the conventional cell
Cell: a = 4.624 Å, b = 4.666 Å, c = 8.729 Å, α = 89.79 °, β = 89.75 °, γ = 87.25 °
Li ×1 at 0.9906 0.5017 0.3947; neighbours 4 O at 1.77–1.85 Å
V ×1 at 0.0238 0.0233 0.9818; neighbours 5 O at 1.68–1.98 Å, 1 F at 2.16 Å, 1 V at 2.82 Å
V ×1 at 0.9908 0.9895 0.6598; neighbours 6 O at 1.92–2.11 Å, 2 V at 2.82 Å
V ×1 at 0.9964 0.9980 0.3357; neighbours 5 O at 1.93–2.02 Å, 1 F at 2.01 Å, 1 V at 2.83 Å
V ×1 at 0.5428 0.5421 0.8375; neighbours 6 O at 1.75–2.34 Å
V ×1 at 0.4588 0.4588 0.1632; neighbours 5 O at 1.76–1.95 Å, 1 F at 2.31 Å
V ×1 at 0.4805 0.4777 0.5092; neighbours 6 O at 1.81–2.16 Å
O ×1 at 0.1957 0.1944 0.8418; neighbours 3 V at 1.68–2.34 Å
O ×1 at 0.2051 0.2160 0.4976; neighbours 3 V at 1.81–2.04 Å, 1 Li at 1.85 Å
O ×1 at 0.1936 0.2000 0.1641; neighbours 3 V at 1.76–2.01 Å
O ×1 at 0.3041 0.6954 0.0023; neighbours 3 V at 1.90–1.97 Å
O ×1 at 0.3111 0.7005 0.6710; neighbours 3 V at 1.90–1.96 Å
O ×1 at 0.3038 0.6933 0.3320; neighbours 1 Li at 1.82 Å, 3 V at 1.95–2.00 Å
O ×1 at 0.6940 0.3013 0.0020; neighbours 3 V at 1.90–1.96 Å
O ×1 at 0.6997 0.3070 0.6715; neighbours 3 V at 1.90–1.96 Å
O ×1 at 0.6953 0.3071 0.3304; neighbours 1 Li at 1.77 Å, 3 V at 1.94–1.99 Å
O ×1 at 0.8036 0.8006 0.8393; neighbours 3 V at 1.75–2.01 Å
O ×1 at 0.8048 0.7945 0.4971; neighbours 1 Li at 1.81 Å, 3 V at 1.92–2.16 Å
F ×1 at 0.8054 0.7989 0.1618; neighbours 3 V at 2.01–2.31 Å
Volume 188.1 Å³ per formula unit, formation energy -4600 kJ/mol

### LiV4O5F7
Space group P1 (No. 1), 17 atoms in the conventional cell
Cell: a = 5.023 Å, b = 5.231 Å, c = 8.711 Å, α = 104.99 °, β = 90.93 °, γ = 117.92 °
Li ×1 at 0.1793 0.3842 0.4099; neighbours 3 O at 1.93–2.37 Å, 3 F at 1.98–2.05 Å
V ×1 at 0.9624 0.9795 0.9943; neighbours 2 O at 1.62–1.97 Å, 4 F at 1.93–2.05 Å
V ×1 at 0.2193 0.4778 0.7591; neighbours 3 O at 1.63–2.04 Å, 3 F at 1.92–2.06 Å
V ×1 at 0.5365 0.0476 0.4991; neighbours 3 O at 1.70–2.04 Å, 3 F at 1.92–2.10 Å
V ×1 at 0.7234 0.5108 0.2545; neighbours 2 O at 1.63–1.97 Å, 4 F at 1.90–2.12 Å
O ×1 at 0.5921 0.7439 0.3205; neighbours 2 V at 1.63–2.04 Å, 1 Li at 2.37 Å
O ×1 at 0.6016 0.7834 0.9238; neighbours 2 V at 1.62–2.04 Å
O ×1 at 0.0530 0.2854 0.8821; neighbours 2 V at 1.63–1.97 Å
O ×1 at 0.9309 0.2383 0.5679; neighbours 2 V at 1.75–1.89 Å, 1 Li at 1.93 Å
O ×1 at 0.4871 0.2308 0.3754; neighbours 2 V at 1.70–1.97 Å, 1 Li at 2.04 Å
F ×1 at 0.4567 0.7273 0.6115; neighbours 2 V at 2.04–2.06 Å, 1 Li at 2.05 Å
F ×1 at 0.9411 0.2442 0.1936; neighbours 2 V at 1.96–2.12 Å, 1 Li at 1.98 Å
F ×1 at 0.0758 0.7135 0.4215; neighbours 2 V at 1.93–2.10 Å, 1 Li at 2.00 Å
F ×1 at 0.0785 0.7692 0.8152; neighbours 2 V at 1.92 Å
F ×1 at 0.9836 0.7284 0.1178; neighbours 2 V at 1.94 Å
F ×1 at 0.4470 0.2637 0.6862; neighbours 2 V at 1.92–1.95 Å
F ×1 at 0.4257 0.2327 0.0706; neighbours 2 V at 1.90–2.05 Å
Volume 192.8 Å³ per formula unit, formation energy -4603 kJ/mol

### Li3V4O3F9
Space group P1 (No. 1), 76 atoms in the conventional cell
Cell: a = 10.015 Å, b = 10.035 Å, c = 10.760 Å, α = 92.08 °, β = 117.23 °, γ = 118.05 °
Li: neighbours 3 to 5 F at 1.87–2.37 Å, 1 to 2 O at 1.90–2.25 Å
V: neighbours 1 to 2 O at 1.79–1.95 Å, 4 to 5 F at 1.92–2.06 Å
O: neighbours 2 V at 1.79–1.95 Å, 1 to 2 Li at 1.90–2.25 Å
F: neighbours 0 to 2 Li at 1.87–2.37 Å, 2 V at 1.92–2.06 Å
Volume 201.0 Å³ per formula unit, formation energy -5373 kJ/mol

### LiV6O7F5
Space group P1 (No. 1), 19 atoms in the conventional cell
Cell: a = 5.542 Å, b = 5.565 Å, c = 7.351 Å, α = 71.62 °, β = 71.38 °, γ = 71.97 °
Li ×1 at 0.5745 0.0647 0.4285; neighbours 3 O at 1.81–1.84 Å, 1 F at 1.84 Å
V ×1 at 1.0000 0.0038 0.9998; neighbours 2 O at 1.93 Å, 4 F at 1.99–2.04 Å
V ×1 at 0.2972 0.3239 0.1734; neighbours 4 O at 1.86–2.04 Å, 2 F at 2.11–2.14 Å, 1 V at 2.86 Å
V ×1 at 0.6490 0.6366 0.3144; neighbours 4 O at 1.87–1.98 Å, 2 F at 2.19–2.22 Å
V ×1 at 0.3338 0.3452 0.6780; neighbours 4 O at 1.93–2.10 Å, 2 F at 2.02–2.04 Å
V ×1 at 0.0164 0.9944 0.5025; neighbours 4 O at 1.95–1.99 Å, 2 F at 2.01–2.09 Å, 1 V at 2.86 Å
V ×1 at 0.6974 0.6941 0.8296; neighbours 3 O at 1.88–1.97 Å, 3 F at 2.10–2.12 Å
O ×1 at 0.7795 0.7789 0.0281; neighbours 3 V at 1.88–1.98 Å
O ×1 at 0.4276 0.4154 0.3682; neighbours 1 Li at 1.84 Å, 3 V at 1.87–2.10 Å
O ×1 at 0.3715 0.9547 0.3354; neighbours 1 Li at 1.81 Å, 3 V at 1.95–2.01 Å
O ×1 at 0.9588 0.3559 0.3355; neighbours 3 V at 1.86–1.99 Å
O ×1 at 0.0384 0.6403 0.6659; neighbours 3 V at 1.88–1.95 Å
O ×1 at 0.6455 0.0492 0.6577; neighbours 1 Li at 1.82 Å, 3 V at 1.97–1.99 Å
O ×1 at 0.2270 0.2268 0.9649; neighbours 3 V at 1.94–1.96 Å
F ×1 at 0.8940 0.8949 0.3005; neighbours 1 Li at 1.84 Å, 3 V at 2.04–2.22 Å
F ×1 at 0.1095 0.1016 0.7035; neighbours 3 V at 2.01–2.04 Å
F ×1 at 0.5678 0.5833 0.6350; neighbours 3 V at 2.02–2.19 Å
F ×1 at 0.3076 0.7013 0.9923; neighbours 3 V at 1.99–2.11 Å
F ×1 at 0.6930 0.3087 0.0014; neighbours 3 V at 2.00–2.14 Å
Volume 198.3 Å³ per formula unit, formation energy -4948 kJ/mol

---

Crystal structure (±0.03 eV per atom)

VOF3
Space group P2_1/c (No. 14), 20 atoms in the conventional cell
Cell: a = 5.506 Å, b = 4.978 Å, c = 9.321 Å, β = 91.30 °
V ×4 at 0.6700 0.4213 0.8744; neighbours 1 O at 1.56 Å, 5 F at 1.72–2.29 Å
O ×4 at 0.1982 0.8279 0.0596; neighbours 1 V at 1.56 Å
F ×4 at 0.9083 0.6103 0.8131; neighbours 1 V at 1.72 Å
F ×4 at 0.4525 0.7833 0.7896; neighbours 2 V at 1.79–2.29 Å
F ×4 at 0.6524 0.6403 0.0441; neighbours 2 V at 1.93–1.97 Å
Volume 63.9 Å³ per formula unit, formation energy -13.43 eV per formula unit

---

LiV3O5F polymorphs (±1.5 kcal/mol)

a) P1, 99.5 Å³ per formula unit, relative energy 0.0 kcal/mol; a = 4.995 Å, b = 5.001 Å, c = 5.371 Å, α = 117.2 °, β = 90.2 °, γ = 119.3 °
   Li: 1 F at 1.94 Å, 4 O at 1.94–2.30 Å
   V: 5 O at 1.78–2.08 Å, 1 F at 2.08–2.22 Å, 1 to 2 V at 2.81 Å
   O: 3 V at 1.78–2.08 Å, 0 to 1 Li at 1.94–2.30 Å
   F: 1 Li at 1.94 Å, 3 V at 2.08–2.22 Å

b) P1, 100.7 Å³ per formula unit, relative energy 12.3 kcal/mol; a = 4.772 Å, b = 4.799 Å, c = 5.110 Å, α = 63.1 °, β = 81.9 °, γ = 74.7 °
   Li: 5 O at 1.90–2.21 Å, 1 F at 1.94 Å
   V: 5 O at 1.80–2.09 Å, 1 F at 2.06–2.17 Å, 1 to 3 V at 2.67–2.87 Å
   O: 3 V at 1.80–2.09 Å, 1 Li at 1.90–2.21 Å
   F: 1 Li at 1.94 Å, 3 V at 2.06–2.17 Å